# Tm–Br compounds (computed, ±0.7 kcal/mol per atom of the compound)

compound: TmBr2, TmBr3
Br per Tm: 2.00, 3.00
formation energy per Tm (kcal/mol): -143, -186
formation energy per Br (kcal/mol): -72, -62

2 TmBr2 + Br2 → 2 TmBr3: -85 ± 4 kcal/mol, or -43 per Br


# Lowest-energy products of mixtures of solids, 0 K

TmBr3 + Fe: no products of lower energy found

B2O3 + PuO2: no products of lower energy found

Na2Se + Ti: no products of lower energy found

SbCl3 + ThCl4: no products of lower energy found

TcF4 + 4 Li = Tc + 4 LiF
Formation energies (eV): TcF4 -10.170; Li 0.000; Tc 0.000; LiF -6.424.
ΔE = 1×(0.000) + 4×(-6.424) − 1×(-10.170) − 4×(0.000) ≈ -15.53 ± 0.18 eV

ScCl3 + 3 Na = Sc + 3 NaCl
Formation energies (eV): ScCl3 -9.86; Na 0.00; Sc 0.00; NaCl -4.28.
ΔE = 1×(0.00) + 3×(-4.28) − 1×(-9.86) − 3×(0.00) = -2.98 ± 0.14 eV


TmBr3 + FeBr2: no products of lower energy found
ZnF2 + 2 Li → Zn + 2 LiF   -4.84 ± 0.1 eV